Lowest-energy products of mixtures of solids, 0 K (computed)

CaTe + Ti: no products of lower energy found
Bi2S3 + 2 Er → 2 Bi + Er2S3   -10.49 ± 0.2 eV
HgS + Er2S3: no products of lower energy found
Pm2S3 + Sc → 2 PmS + ScS   -1.95 ± 0.2 eV

* * *

ThSe2 + GeSe2: no products of lower energy found
2 Bi2Te3 + 3 Hf = 4 Bi + 3 HfTe2   -166 ± 11 kcal/mol
ThO2 + Au: no products of lower energy found
BeI2 + TlI: no products of lower energy found
SiCl4 + 2 Sr = Si + 2 SrCl2   -230 ± 3 kcal/mol
Ho2Se3 + Cs2Se: no products of lower energy found
PmN + Ho = Pm + HoN   -12 ± 6 kcal/mol
BeF2 + 2 Li = Be + 2 LiF   -49 ± 2 kcal/mol

* * *

ScCl3 + Ni: no products of lower energy found

MgI2 + 2 K → Mg + 2 KI
Formation energies (kcal/mol): MgI2 -87.8; K 0.0; Mg 0.0; KI -78.6.
ΔE = 1×(0.0) + 2×(-78.6) − 1×(-87.8) − 2×(0.0) ≈ -69 ± 2 kcal/mol

* * *

Cr2O3 + Fe2O3: no products of lower energy found
3 NiBr2 + 2 Sm → 3 Ni + 2 SmBr3   -1040 ± 20 kJ/mol

* * *

TmN + Pm: no products of lower energy found

Al2S3 + 6 Na → 2 Al + 3 Na2S
Formation energies (kJ/mol): Al2S3 -638.2; Na 0.0; Al 0.0; Na2S -371.7.
ΔE = 2×(0.0) + 3×(-371.7) − 1×(-638.2) − 6×(0.0) ≈ -477 ± 40 kJ/mol

EuBr3 + GeBr4: no products of lower energy found

Sc2O3 + Ga: no products of lower energy found

MoCl6 + AlCl3: no products of lower energy found

3 WO2 + 4 Tm → 3 W + 2 Tm2O3
Formation energies (kJ/mol): WO2 -593.3; Tm 0.0; W 0.0; Tm2O3 -1900.6.
ΔE = 3×(0.0) + 2×(-1900.6) − 3×(-593.3) − 4×(0.0) ≈ -2021 ± 20 kJ/mol

* * *

ScBr3 + TbBr3: no products of lower energy found
PuO2 + Nb2O5: no products of lower energy found